## Relaxed crystal structure (calculated, ±0.05 eV per atom)

Y2IrAg
Space group Fm-3m (No. 225), 16 atoms in the conventional cell
Cell: a = 6.968 Å
Y ×8 at 0.7500 0.2500 0.7500; neighbours 4 Ag at 3.02 Å, 4 Ir at 3.02 Å, 6 Y at 3.48 Å
Ag ×4 at 0.5000 0.5000 0.5000; neighbours 8 Y at 3.02 Å, 6 Ir at 3.48 Å
Ir ×4 at 0.0000 0.0000 0.0000; neighbours 8 Y at 3.02 Å, 6 Ag at 3.48 Å
Volume 84.6 Å³ per formula unit, formation energy −2.29 eV per formula unit
Same arrangement of atoms: Ta2NbRe, LiTaRu2, ZrCo2In, MgYbCd2

---

## MnIr2Al polymorphs (±0.6 kcal/mol)

a) P4/mmm, 54.5 Å³ per formula unit, energy above the lowest 0.9 kcal/mol; a = 3.000 Å, c = 6.060 Å
   Mn (0.000, 0.000, 0.500): 8 Ir at 2.64 Å, 4 Mn at 3.00 Å, 2 Al at 3.03 Å
   Al (0.000, 0.000, 0.000): 8 Ir at 2.58 Å, 4 Al at 3.00 Å, 2 Mn at 3.03 Å
   Ir (0.500, 0.500, 0.241): 4 Al at 2.58 Å, 4 Mn at 2.64 Å, 6 Ir at 2.93–3.13 Å
b) Fm-3m, 54.4 Å³ per formula unit, energy above the lowest 0.0 kcal/mol; a = 6.014 Å
   Mn (0.500, 0.000, 0.500): 8 Ir at 2.60 Å, 6 Al at 3.01 Å
   Al (0.500, 0.000, 0.000): 8 Ir at 2.60 Å, 6 Mn at 3.01 Å
   Ir (0.750, 0.250, 0.750): 4 Al at 2.60 Å, 4 Mn at 2.60 Å, 6 Ir at 3.01 Å

---

## FeIr2Al polymorphs (±7 meV/atom)

a) I-4m2, 53.5 Å³ per formula unit, energy above the lowest 181 meV/atom
   Al: 8 Ir at 2.61–2.69 Å, 4 Fe at 2.69 Å
   Fe: 8 Ir at 2.61–2.69 Å, 4 Al at 2.69 Å
   Ir: 4 Al at 2.61 Å, 4 Ir at 2.69 Å, 4 Fe at 2.69 Å
   Ir: 4 Fe at 2.61 Å, 4 Ir at 2.69 Å, 4 Al at 2.69 Å
b) Fm-3m, 53.6 Å³ per formula unit, energy above the lowest 0 meV/atom
   Al: 8 Ir at 2.59 Å, 6 Fe at 2.99 Å
   Fe: 8 Ir at 2.59 Å, 6 Al at 2.99 Å
   Ir: 4 Fe at 2.59 Å, 4 Al at 2.59 Å, 6 Ir at 2.99 Å